Crystal structures (computed, ±0.7 kcal/mol per atom)

### CaCuF4
Space group I4/mcm (No. 140), 24 atoms in the conventional cell
Cell: a = 5.361 Å, c = 10.309 Å
Ca ×4 at 0.5000 0.5000 0.2500; neighbours 8 F at 2.34 Å
Cu ×4 at 0.5000 0.0000 0.0000; neighbours 4 F at 1.89 Å
F ×16 at 0.3200 0.8200 0.1272; neighbours 1 Cu at 1.89 Å, 2 Ca at 2.34 Å
Volume 74.1 Å³ per formula unit, formation energy -426 kcal/mol
Same arrangement of atoms: AgAuF4, PdPbF4, NaAgF4, CaCrF4

### CaCu2F8
Space group I422 (No. 97), 22 atoms in the conventional cell
Cell: a = 5.312 Å, c = 10.199 Å
Ca ×2 at 0.0000 0.0000 0.0000; neighbours 8 F at 2.35 Å
Cu ×4 at 0.0000 0.5000 0.2500; neighbours 4 F at 1.75 Å
F ×16 at 0.8271 0.3399 0.3693; neighbours 1 Cu at 1.75 Å, 1 Ca at 2.35 Å
Volume 143.9 Å³ per formula unit, formation energy -550 kcal/mol

### CaCuLaFeO6
Space group Pc (No. 7), 20 atoms in the conventional cell
Cell: a = 5.398 Å, b = 5.389 Å, c = 9.283 Å, β = 125.39 °
Ca ×2 at 0.2433 0.2125 0.7501; neighbours 10 O at 2.37–3.05 Å
La ×2 at 0.7534 0.7267 0.7498; neighbours 12 O at 2.42–3.07 Å
Fe ×2 at 0.9999 0.7499 0.4996; neighbours 6 O at 1.88 Å
Cu ×2 at 0.5007 0.7481 0.0006; neighbours 6 O at 1.97–2.00 Å
O ×2 at 0.6862 0.7421 0.2565; neighbours 1 Fe at 1.88 Å, 1 Cu at 1.97 Å, 2 Ca at 2.37–3.05 Å, 2 La at 2.56–2.89 Å
O ×2 at 0.8299 0.5259 0.0372; neighbours 1 Fe at 1.88 Å, 1 Cu at 2.00 Å, 1 Ca at 2.40 Å, 2 La at 2.62–2.68 Å
O ×2 at 0.2373 0.5410 0.4627; neighbours 1 Fe at 1.88 Å, 1 Cu at 2.00 Å, 1 Ca at 2.40 Å, 2 La at 2.61–2.70 Å
O ×2 at 0.3012 0.2384 0.2439; neighbours 1 Fe at 1.88 Å, 1 Cu at 1.97 Å, 2 La at 2.42–3.00 Å, 2 Ca at 2.45–2.98 Å
O ×2 at 0.1860 0.0202 0.4698; neighbours 1 Fe at 1.88 Å, 1 Cu at 1.99 Å, 2 La at 2.44–3.07 Å, 2 Ca at 2.56–2.65 Å
O ×2 at 0.7622 0.0325 0.0298; neighbours 1 Fe at 1.88 Å, 1 Cu at 1.99 Å, 2 La at 2.44–3.05 Å, 2 Ca at 2.55–2.67 Å
Volume 110.1 Å³ per formula unit, formation energy -514 kcal/mol

Crystal structures (±0.05 eV/atom)

CaCu3Fe4O12
Space group Im-3 (No. 204), 40 atoms in the conventional cell
Cell: a = 7.300 Å
Ca ×2; neighbours 12 O at 2.60 Å
Fe ×8; neighbours 6 O at 1.97 Å
Cu ×6; neighbours 4 O at 1.85 Å
O ×24; neighbours 1 Cu at 1.85 Å, 2 Fe at 1.97 Å, 1 Ca at 2.60 Å
Volume 194.5 Å³ per formula unit, formation energy -1.429 eV/atom

---

Ca2CuFeSO3
Space group P4/nmm (No. 129), 16 atoms in the conventional cell
Cell: a = 3.811 Å, c = 14.851 Å
Ca ×2; neighbours 4 O at 2.40 Å, 4 S at 3.01 Å
Ca ×2; neighbours 9 O at 2.24–2.72 Å
Fe ×2; neighbours 5 O at 1.89–1.93 Å
Cu ×2; neighbours 4 S at 2.40 Å
S ×2; neighbours 4 Cu at 2.40 Å, 4 Ca at 3.01 Å
O ×2; neighbours 1 Fe at 1.89 Å, 5 Ca at 2.24–2.72 Å
O ×4; neighbours 2 Fe at 1.93 Å, 4 Ca at 2.40–2.68 Å
Volume 107.9 Å³ per formula unit, formation energy -2.159 eV/atom

---

Ca2Cu2Ga
Space group Immm (No. 71), 10 atoms in the conventional cell
Cell: a = 4.281 Å, b = 5.423 Å, c = 8.973 Å
Ca ×4; neighbours 6 Cu at 3.06 Å, 4 Ga at 3.23–3.47 Å, 7 Ca at 3.51–4.28 Å
Ga ×2; neighbours 4 Cu at 2.55 Å, 8 Ca at 3.23–3.47 Å
Cu ×4; neighbours 2 Ga at 2.55 Å, 2 Cu at 2.66–2.76 Å, 6 Ca at 3.06 Å
Volume 104.2 Å³ per formula unit, formation energy -0.267 eV/atom

---

Ca2Cu2LaGaO7
Space group P1 (No. 1), 26 atoms in the conventional cell
Cell: a = 5.371 Å, b = 5.511 Å, c = 11.676 Å, α = 77.19 °, β = 77.03 °, γ = 89.91 °
Ca ×1; neighbours 8 O at 2.30–3.14 Å
Ca ×1; neighbours 7 O at 2.29–2.75 Å
Ca ×1; neighbours 8 O at 2.33–3.04 Å
Ca ×1; neighbours 8 O at 2.33–2.95 Å
La ×1; neighbours 9 O at 2.42–3.28 Å
La ×1; neighbours 8 O at 2.43–2.63 Å
Ga ×1; neighbours 4 O at 1.79–1.91 Å
Ga ×1; neighbours 4 O at 1.79–1.92 Å
Cu ×1; neighbours 5 O at 1.92–2.31 Å
Cu ×1; neighbours 5 O at 1.92–2.25 Å
Cu ×1; neighbours 5 O at 1.92–2.25 Å
Cu ×1; neighbours 5 O at 1.92–2.32 Å
O ×1; neighbours 1 Ga at 1.83 Å, 1 Cu at 2.31 Å, 2 La at 2.42–3.28 Å, 2 Ca at 2.46–3.04 Å
O ×1; neighbours 1 Ga at 1.79 Å, 1 Cu at 2.25 Å, 2 Ca at 2.30–2.38 Å
O ×1; neighbours 1 Ga at 1.79 Å, 1 Cu at 2.25 Å, 3 Ca at 2.29–3.14 Å
O ×1; neighbours 1 Ga at 1.83 Å, 1 Cu at 2.32 Å, 1 Ca at 2.33 Å, 2 La at 2.60–2.96 Å
O ×1; neighbours 2 Cu at 1.94–1.96 Å, 2 Ca at 2.41–2.65 Å, 2 La at 2.49–2.60 Å
O ×1; neighbours 2 Cu at 1.94–1.96 Å, 3 Ca at 2.33–2.61 Å, 1 La at 2.47 Å
O ×1; neighbours 2 Cu at 1.94–1.95 Å, 3 Ca at 2.41–2.56 Å, 1 La at 2.43 Å
O ×1; neighbours 2 Cu at 1.93 Å, 2 La at 2.47–2.62 Å, 2 Ca at 2.52–2.57 Å
O ×1; neighbours 2 Cu at 1.92 Å, 2 Ca at 2.47–2.93 Å, 2 La at 2.48–2.63 Å
O ×1; neighbours 2 Cu at 1.92 Å, 3 Ca at 2.41–2.75 Å, 1 La at 2.52 Å
O ×1; neighbours 2 Cu at 1.92 Å, 1 La at 2.50 Å, 3 Ca at 2.51–2.69 Å
O ×1; neighbours 2 Cu at 1.92 Å, 2 Ca at 2.45–2.95 Å, 2 La at 2.54–2.59 Å
O ×1; neighbours 2 Ga at 1.89 Å, 2 Ca at 2.39–2.46 Å
O ×1; neighbours 2 Ga at 1.91 Å, 1 Ca at 2.40 Å, 1 La at 2.50 Å
Volume 164.0 Å³ per formula unit, formation energy -2.421 eV/atom

---

CaCuLaGaO5
Space group Cm (No. 8), 36 atoms in the conventional cell
Cell: a = 7.620 Å, b = 15.967 Å, c = 5.279 Å, β = 133.66 °
Ca ×4; neighbours 8 O at 2.34–3.01 Å
La ×4; neighbours 9 O at 2.43–3.31 Å
Ga ×2; neighbours 4 O at 1.80–1.91 Å
Ga ×2; neighbours 4 O at 1.81–1.92 Å
Cu ×4; neighbours 6 O at 1.91–2.44 Å
O ×4; neighbours 1 Ga at 1.80 Å, 1 Cu at 2.42 Å, 2 La at 2.43–3.31 Å, 2 Ca at 2.45–3.01 Å
O ×4; neighbours 1 Ga at 1.81 Å, 1 Ca at 2.34 Å, 1 Cu at 2.44 Å, 2 La at 2.57–2.95 Å
O ×4; neighbours 2 Cu at 1.91 Å, 2 La at 2.50–2.56 Å, 2 Ca at 2.54–2.64 Å
O ×4; neighbours 2 Cu at 1.91 Å, 2 La at 2.51–2.55 Å, 2 Ca at 2.56–2.61 Å
O ×2; neighbours 2 Ga at 1.91 Å, 2 La at 2.53 Å
O ×2; neighbours 2 Ga at 1.88 Å, 2 Ca at 2.47 Å
Volume 116.2 Å³ per formula unit, formation energy -2.599 eV/atom

---

CaCu3Ga2Nb2O12
Space group Pn-3 (No. 201), 40 atoms in the conventional cell
Cell: a = 7.434 Å
Ca ×2; neighbours 12 O at 2.62 Å
Nb ×4; neighbours 6 O at 1.98 Å
Ga ×4; neighbours 6 O at 1.97 Å
Cu ×6; neighbours 4 O at 1.97 Å
O ×24; neighbours 1 Cu at 1.97 Å, 1 Ga at 1.97 Å, 1 Nb at 1.98 Å, 1 Ca at 2.62 Å
Volume 205.4 Å³ per formula unit, formation energy -2.184 eV/atom